# Mixtures of solids and their lowest-energy products at 0 K (computed)

6 RbF + Sc = 3 Rb + Rb3ScF6
Formation energies (kJ/mol): RbF −557.6; Sc 0.0; Rb 0.0; Rb3ScF6 −3432.8.
ΔE = 3×(0.0) + 1×(−3432.8) − 6×(−557.6) − 1×(0.0) ≈ −87 ± 20 kJ/mol

NdI3 + 3 Na = Nd + 3 NaI
Formation energies (kJ/mol): NdI3 −594; Na 0; Nd 0; NaI −290.
ΔE = 1×(0) + 3×(−290) − 1×(−594) − 3×(0) = −276 ± 13 kJ/mol

---

RbF + Cr: no products of lower energy found
SrF2 + Pt: no products of lower energy found

---

# Reactions of solids, 0 K

2 RbF + ZnO -> Rb2O + ZnF2
Formation energies (kcal/mol): RbF -133.3; ZnO -84.2; Rb2O -77.4; ZnF2 -184.6.
ΔE = 1×(-77.4) + 1×(-184.6) − 2×(-133.3) − 1×(-84.2) ≈ 89 ± 2 kcal/mol

2 K3N + 3 Ag2S -> 3 K2S + 2 Ag3N
Formation energies (kcal/mol): K3N 44.4; Ag2S -7.1; K2S -86.7; Ag3N 76.2.
ΔE = 3×(-86.7) + 2×(76.2) − 2×(44.4) − 3×(-7.1) ≈ -175 ± 13 kcal/mol

2 Ga2O3 + Zr3N4 -> 4 GaN + 3 ZrO2
Formation energies (kcal/mol): Ga2O3 -262.6; Zr3N4 -271.7; GaN -31.5; ZrO2 -262.9.
ΔE = 4×(-31.5) + 3×(-262.9) − 2×(-262.6) − 1×(-271.7) ≈ -118 ± 13 kcal/mol

3 BeSe + 2 GdCl3 -> 3 BeCl2 + Gd2Se3
Formation energies (kcal/mol): BeSe -49; GdCl3 -243; BeCl2 -120; Gd2Se3 -250.
ΔE = 3×(-120) + 1×(-250) − 3×(-49) − 2×(-243) = 23 ± 10 kcal/mol

2 Sc2S3 + 3 HfCl4 -> 4 ScCl3 + 3 HfS2
Formation energies (kcal/mol): Sc2S3 -255.36; HfCl4 -239.75; ScCl3 -227.29; HfS2 -123.11.
ΔE = 4×(-227.29) + 3×(-123.11) − 2×(-255.36) − 3×(-239.75) ≈ -49 ± 13 kcal/mol

4 Li3N + 3 ZrCl4 -> 12 LiCl + Zr3N4
Formation energies (kcal/mol): Li3N -40.1; ZrCl4 -236.2; LiCl -98.0; Zr3N4 -271.7.
ΔE = 12×(-98.0) + 1×(-271.7) − 4×(-40.1) − 3×(-236.2) ≈ -579 ± 20 kcal/mol